## CdHg3 polymorphs (calculated, ±7 meV/atom)

A) C2/m, 88.6 Å³ per formula unit, relative energy 0 meV/atom; a = 9.395 Å, b = 3.950 Å, c = 4.866 Å, β = 101.1 °
   Cd (0.000, 0.000, 0.500): 10 Hg at 2.84–3.13 Å
   Hg (0.252, 0.000, 0.257): 3 Cd at 2.84–3.11 Å, 7 Hg at 2.85–3.18 Å
   Hg (0.500, 0.000, 0.000): 6 Hg at 2.85–3.15 Å, 4 Cd at 3.13 Å
B) Fm-3m, 90.8 Å³ per formula unit, relative energy 45 meV/atom; a = 7.134 Å
   Cd (0.000, 0.500, 0.500): 8 Hg at 3.09 Å
   Hg (0.250, 0.750, 0.750): 4 Hg at 3.09 Å, 4 Cd at 3.09 Å
   Hg (0.000, 0.000, 0.500): 8 Hg at 3.09 Å
C) Cmcm, 88.5 Å³ per formula unit, relative energy 4 meV/atom; a = 5.702 Å, b = 11.154 Å, c = 5.566 Å
   Cd (0.000, 0.126, 0.750): 10 Hg at 2.85–3.13 Å
   Hg (0.750, 0.124, 0.250): 6 Hg at 2.85–3.13 Å, 4 Cd at 3.13 Å
   Hg (0.000, 0.374, 0.250): 2 Cd at 2.85 Å, 8 Hg at 3.13 Å

---

## CdHgS4 polymorphs (±0.9 kcal/mol)

a) C2, 142.1 Å³ per formula unit, relative energy 0.0 kcal/mol; a = 5.187 Å, b = 11.289 Å, c = 5.483 Å, β = 117.7 °
   Cd (0.500, 0.870, 0.500): 4 S at 2.46–2.74 Å
   Hg (0.500, 0.609, 0.000): 4 S at 2.41–2.81 Å
   S (0.806, 0.069, 0.514): 1 S at 2.09 Å, 1 Hg at 2.41 Å, 1 Cd at 2.74 Å
   S (0.792, 0.817, 0.987): 1 S at 2.09 Å, 1 Cd at 2.46 Å, 1 Hg at 2.81 Å

b) I-4, 138.6 Å³ per formula unit, relative energy 70.7 kcal/mol; a = 9.636 Å, c = 2.985 Å
   Cd (0.500, 0.000, 0.250): 2 Cd at 2.98 Å
   Hg (0.000, 0.000, 0.000): 8 S at 2.99–3.16 Å
   S (0.677, 0.285, 0.060): 2 S at 2.16 Å, 2 Hg at 2.99–3.16 Å

---

## CdHo2S4 polymorphs (±1.1 kcal/mol)

1) Cm, 174.3 Å³ per formula unit, relative energy 9.4 kcal/mol; a = 13.514 Å, b = 7.961 Å, c = 32.791 Å, β = 98.8 °
   Ho: 4 to 6 S at 2.57–2.76 Å
   Cd: 4 to 6 S at 2.50–2.75 Å
   S: 0 to 2 Cd at 2.50–2.75 Å, 2 to 4 Ho at 2.57–2.76 Å
2) I-4m2, 160.5 Å³ per formula unit, relative energy 19.0 kcal/mol; a = 5.444 Å, c = 10.834 Å
   Ho: 6 S at 2.67–2.72 Å
   Cd: 6 S at 2.72–2.75 Å
   S: 3 Ho at 2.67–2.72 Å, 1 to 2 Cd at 2.72–2.75 Å
3) Imma, 175.5 Å³ per formula unit, relative energy 22.6 kcal/mol; a = 7.914 Å, b = 8.044 Å, c = 11.029 Å
   Ho: 4 to 6 S at 2.58–2.72 Å
   Cd: 6 S at 2.68–2.77 Å
   S: 2 to 3 Ho at 2.58–2.72 Å, 1 to 2 Cd at 2.68–2.77 Å
4) Fd-3m, 173.4 Å³ per formula unit, relative energy 0.0 kcal/mol; a = 11.152 Å
   Ho: 6 S at 2.71 Å
   Cd: 4 S at 2.55 Å
   S: 1 Cd at 2.55 Å, 3 Ho at 2.71 Å

---

## CdI2O6 polymorphs (±1.4 kcal/mol)

a) Pca2_1, 133.1 Å³ per formula unit, relative energy 0.0 kcal/mol
   Cd: 6 to 7 O at 2.23–2.60 Å
   I: 3 O at 1.80–1.85 Å
   O: 1 I at 1.80–1.85 Å, 0 to 2 Cd at 2.23–2.60 Å

b) P2_12_12_1, 140.3 Å³ per formula unit, relative energy 0.8 kcal/mol
   Cd: 7 O at 2.27–2.49 Å
   I: 3 O at 1.81–1.83 Å
   O: 1 I at 1.81–1.83 Å, 1 to 2 Cd at 2.27–2.49 Å

---

## CdIn2O4 polymorphs (±7 meV/atom)

a) Fd-3m, 95.2 Å³ per formula unit, relative energy 0 meV/atom; a = 9.133 Å; origin choice 2
   Cd (0.125, 0.625, 0.625): 4 O at 2.18 Å
   In (0.500, 0.750, 0.750): 6 O at 2.17 Å
   O (0.737, 0.737, 0.737): 3 In at 2.17 Å, 1 Cd at 2.18 Å
b) Imma, 94.5 Å³ per formula unit, relative energy 78 meV/atom; a = 6.339 Å, b = 6.513 Å, c = 9.156 Å
   Cd (0.750, 0.750, 0.750): 6 O at 2.26–2.31 Å
   In (0.000, 0.250, 0.634): 4 O at 2.05–2.09 Å
   In (0.500, 0.000, 0.500): 6 O at 2.14–2.20 Å
   O (0.732, 0.750, 0.498): 3 In at 2.09–2.20 Å, 1 Cd at 2.31 Å
   O (0.500, 0.996, 0.733): 2 In at 2.05–2.14 Å, 2 Cd at 2.26 Å

---

## CdInGaS4 polymorphs (±5 kJ/mol)

a) P-3m1, 158.6 Å³ per formula unit, energy above the lowest 0.0 kJ/mol; a = 3.843 Å, c = 24.810 Å
   Cd (0.000, 0.000, 0.243): 6 S at 2.63 Å
   In (0.667, 0.333, 0.395): 4 S at 2.36–2.49 Å
   Ga (0.667, 0.333, 0.902): 4 S at 2.18–2.40 Å
   S (0.667, 0.333, 0.560): 3 In at 2.49 Å
   S (0.333, 0.667, 0.700): 1 In at 2.36 Å, 3 Cd at 2.63 Å
   S (0.667, 0.333, 0.061): 3 Ga at 2.40 Å
   S (0.667, 0.333, 0.814): 1 Ga at 2.18 Å, 3 Cd at 2.63 Å
b) P3m1, 168.7 Å³ per formula unit, energy above the lowest 191.5 kJ/mol; a = 3.969 Å, c = 12.366 Å
   Cd (0.667, 0.333, 0.545): 4 S at 2.48–2.51 Å
   In (0.000, 0.000, 0.832): 5 S at 2.46–3.23 Å
   Ga (0.000, 0.000, 0.260): 4 S at 2.06–2.52 Å
   S (0.667, 0.333, 0.344): 1 Cd at 2.48 Å, 3 Ga at 2.52 Å
   S (0.333, 0.667, 0.903): 3 In at 2.46 Å
   S (0.000, 0.000, 0.629): 1 In at 2.51 Å, 3 Cd at 2.51 Å
   S (0.000, 0.000, 0.093): 1 Ga at 2.06 Å, 1 In at 3.23 Å